## Lowest-energy products of mixtures of solids, 0 K (computed)

18 Eu2S3 + 27 Pd ⟶ 36 EuS + Pd16S7 + 11 PdS   -13.77 ± 1.4 eV
3 PaCl5 + 5 Pr ⟶ 3 Pa + 5 PrCl3   -17.02 ± 0.5 eV
2 SnS2 + 2 Ti ⟶ Sn + SnS + Ti2S3   -5.87 ± 0.3 eV
3 AlBr3 + NdBr3 ⟶ NdAl3Br12   -0.21 ± 0.12 eV
CCl3 + Tl ⟶ C + TlCl3   -2.10 ± 0.1 eV
ScI3 + MgI2: no products of lower energy found

---

## Coordination of Eu by S alone, 121 crystal sites

neighbours,share
6,20%
7,18%
8,50%
9,8%
other,4%

---

## Bond lengths by coordination number

| bond | neighbours | average length, median (Å) | average length, middle 80% (Å) | crystals | example |
| --- | --- | --- | --- | --- | --- |
| Eu(II)–S | 6 | 2.96 | 2.91–3.09 | 5 | BaEuS2 |
| Eu(II)–S | 8 | 3.05 | 2.96–3.12 | 10 | EuLu2S4 |

---

## Lowest-energy products of mixtures of solids, 0 K

Eu2S3 + Dy ⟶ DyS + 2 EuS
Formation energies (kJ/mol): Eu2S3 -971; Dy 0; DyS -442; EuS -478.
ΔE = 1×(-442) + 2×(-478) − 1×(-971) − 1×(0) = -427 ± 20 kJ/mol

RhBr3 + Sc ⟶ Rh + ScBr3
Formation energies (kJ/mol): RhBr3 -201; Sc 0; Rh 0; ScBr3 -711.
ΔE = 1×(0) + 1×(-711) − 1×(-201) − 1×(0) = -510 ± 10 kJ/mol

Tb2Se3 + 3 Eu ⟶ 2 Tb + 3 EuSe
Formation energies (kJ/mol): Tb2Se3 -1044.6; Eu 0.0; Tb 0.0; EuSe -456.5.
ΔE = 2×(0.0) + 3×(-456.5) − 1×(-1044.6) − 3×(0.0) ≈ -325 ± 30 kJ/mol

---

## Bond lengths by coordination number

- Eu(III)–S: neighbours 6, average length, median 2.78 Å, average length, middle 80% 2.73–2.80 Å, crystals 9, example MgEu2S4

---

## Lowest-energy products of mixtures of solids, 0 K

EuS + Na: no products of lower energy found
ScBr3 + Hf: no products of lower energy found